# Crystal structures (calculated, ±0.03 eV per atom)

### Rb3Ti3P5O20
Space group Pca2_1 (No. 29), 124 atoms in the conventional cell
Cell: a = 18.185 Å, b = 6.287 Å, c = 14.732 Å
Rb ×4 at 0.8509 0.8691 0.2231
Rb ×4 at 0.6769 0.8511 0.4447
Rb ×4 at 0.6547 0.8736 0.1699
Ti ×4 at 0.5516 0.2561 0.3335
Ti ×4 at 0.6474 0.2488 0.9418
Ti ×4 at 0.4559 0.7441 0.0710
P ×4 at 0.7777 0.3599 0.0944
P ×4 at 0.5038 0.7548 0.3037
P ×4 at 0.6032 0.7466 0.9459
P ×4 at 0.5104 0.2444 0.1001
P ×4 at 0.7272 0.3570 0.2854
O ×4 at 0.5659 0.2408 0.8621
O ×4 at 0.5527 0.9442 0.3288
O ×4 at 0.4650 0.4413 0.0770
O ×4 at 0.5289 0.2392 0.2007
O ×4 at 0.7093 0.2413 0.8323
O ×4 at 0.7374 0.2446 0.0174
O ×4 at 0.7319 0.2797 0.1813
O ×4 at 0.5709 0.2523 0.4547
O ×4 at 0.4846 0.7607 0.2040
O ×4 at 0.3525 0.7470 0.1089
O ×4 at 0.6564 0.2432 0.3124
O ×4 at 0.7787 0.5955 0.0908
O ×4 at 0.7723 0.5922 0.7918
O ×4 at 0.0397 0.0568 0.5753
O ×4 at 0.9170 0.2363 0.5461
O ×4 at 0.8484 0.5474 0.4438
O ×4 at 0.8441 0.9361 0.4420
O ×4 at 0.0538 0.2519 0.8620
O ×4 at 0.9397 0.7512 0.5345
O ×4 at 0.9499 0.5587 0.8263
Volume 421.1 Å³ per formula unit, formation energy -87.49 eV per formula unit

### RbTiPO5
Space group Pna2_1 (No. 33), 64 atoms in the conventional cell
Cell: a = 10.357 Å, b = 7.961 Å, c = 11.125 Å
Rb ×4 at 0.8732 0.0556 0.5698
Rb ×4 at 0.8429 0.1448 0.9121
Ti ×4 at 0.1680 0.7754 0.7503
Ti ×4 at 0.4044 0.8283 0.8830
P ×4 at 0.5094 0.0205 0.0634
P ×4 at 0.2446 0.1047 0.7055
O ×4 at 0.6500 0.2469 0.1832
O ×4 at 0.1161 0.3098 0.0626
O ×4 at 0.0879 0.3504 0.5476
O ×4 at 0.5117 0.0392 0.9234
O ×4 at 0.1114 0.5936 0.1379
O ×4 at 0.7628 0.8159 0.8746
O ×4 at 0.2697 0.9961 0.8260
O ×4 at 0.4696 0.3237 0.3500
O ×4 at 0.1529 0.9739 0.6414
O ×4 at 0.9086 0.3845 0.1460
Volume 114.7 Å³ per formula unit, formation energy -18.90 eV per formula unit

# Crystal structures (±0.7 kcal/mol per atom)

### Rb3Ti3P5O20
Space group Pbcm (No. 57), 124 atoms in the conventional cell
Cell: a = 6.282 Å, b = 18.318 Å, c = 14.829 Å
Rb ×8 at 0.6194 0.1519 0.4724; neighbours 12 O at 2.78–3.65 Å
Rb ×4 at 0.6438 0.1753 0.7500; neighbours 13 O at 2.92–3.74 Å
Ti ×4 at 0.2534 0.1473 0.2500; neighbours 6 O at 1.88–1.97 Å
Ti ×8 at 0.7566 0.9537 0.3682; neighbours 6 O at 1.80–2.03 Å
P ×8 at 0.7437 0.5038 0.1012; neighbours 4 O at 1.51–1.54 Å
P ×4 at 0.2453 0.6033 0.2500; neighbours 4 O at 1.52 Å
P ×8 at 0.1421 0.2238 0.5960; neighbours 4 O at 1.48–1.60 Å
O ×8 at 0.7388 0.5212 0.0014; neighbours 1 P at 1.51 Å, 1 Ti at 2.03 Å, 2 Rb at 3.29–3.31 Å
O ×8 at 0.0935 0.7751 0.0996; neighbours 1 P at 1.48 Å, 3 Rb at 2.92–3.08 Å
O ×8 at 0.7507 0.4423 0.8360; neighbours 1 P at 1.52 Å, 1 Ti at 1.96 Å, 1 Rb at 2.78 Å
O ×4 at 0.9550 0.1509 0.2500; neighbours 1 P at 1.53 Å, 1 Ti at 1.88 Å, 1 Rb at 3.74 Å
O ×8 at 0.2644 0.0750 0.3439; neighbours 1 P at 1.54 Å, 1 Ti at 1.92 Å, 1 Rb at 3.25 Å
O ×4 at 0.4341 0.6560 0.2500; neighbours 1 P at 1.53 Å, 1 Ti at 1.97 Å, 3 Rb at 3.13–3.32 Å
O ×8 at 0.7509 0.8509 0.3977; neighbours 1 P at 1.53 Å, 1 Ti at 1.93 Å, 2 Rb at 3.02–3.34 Å
O ×8 at 0.0590 0.5410 0.8748; neighbours 1 P at 1.53 Å, 1 Ti at 1.90 Å, 2 Rb at 3.60–3.65 Å
O ×8 at 0.7390 0.7752 0.8404; neighbours 1 P at 1.53 Å, 1 Ti at 1.95 Å, 2 Rb at 3.27–3.31 Å
O ×8 at 0.5559 0.4545 0.3733; neighbours 1 P at 1.53 Å, 1 Ti at 1.96 Å, 2 Rb at 3.03–3.05 Å
O ×4 at 0.2305 0.2500 0.5000; neighbours 2 P at 1.60 Å, 2 Rb at 3.06 Å
O ×4 at 0.2480 0.0690 0.7500; neighbours 2 Ti at 1.80 Å, 1 Rb at 3.16 Å
Volume 426.6 Å³ per formula unit, formation energy -2016 kcal/mol

---

### RbTi2P3O12
Space group R-3c (No. 167), 108 atoms in the conventional cell
Cell: a = 8.281 Å, c = 23.525 Å
Rb ×6 at 0.6667 0.3333 0.3333; neighbours 12 O at 2.85–3.36 Å
Ti ×12 at 0.3333 0.6667 0.5153; neighbours 6 O at 1.93 Å
P ×18 at 0.0535 0.6667 0.4167; neighbours 4 O at 1.53 Å
O ×36 at 0.2668 0.4540 0.4672; neighbours 1 P at 1.53 Å, 1 Ti at 1.93 Å, 1 Rb at 3.36 Å
O ×36 at 0.1332 0.4975 0.5647; neighbours 1 P at 1.53 Å, 1 Ti at 1.93 Å, 1 Rb at 2.85 Å
Volume 232.8 Å³ per formula unit, formation energy -1180 kcal/mol